# Crystal structures (calculated, ±1.2 kcal/mol per atom)

### AcSe3
Space group I4/mmm (No. 139), 8 atoms in the conventional cell
Cell: a = 4.273 Å, c = 10.831 Å
Ac ×2 at 0.5000 0.5000 0.5000; neighbours 12 Se at 3.02–3.45 Å
Se ×4 at 0.5000 0.0000 0.7500; neighbours 4 Ac at 3.45 Å
Se ×2 at 0.5000 0.5000 0.0000; neighbours 4 Ac at 3.02 Å
Volume 98.9 Å³ per formula unit, formation energy -110 kcal/mol

---

### FeSbP2O8
Space group P2_1/m (No. 11), 24 atoms in the conventional cell
Cell: a = 4.866 Å, b = 6.300 Å, c = 9.846 Å, β = 99.46 °
Fe ×2 at 0.8481 0.7500 0.7913; neighbours 6 O at 1.87–2.17 Å
Sb ×2 at 0.2650 0.2500 0.6713; neighbours 4 O at 1.96–2.14 Å
P ×2 at 0.8542 0.2500 0.8911; neighbours 4 O at 1.52–1.55 Å
P ×2 at 0.2416 0.7500 0.6037; neighbours 4 O at 1.51–1.55 Å
O ×2 at 0.1117 0.7500 0.9525; neighbours 1 P at 1.52 Å, 1 Fe at 1.87 Å
O ×2 at 0.1526 0.2500 0.8539; neighbours 1 P at 1.55 Å, 1 Sb at 1.96 Å
O ×2 at 0.5563 0.7500 0.6285; neighbours 1 P at 1.51 Å, 1 Fe at 1.96 Å
O ×2 at 0.8597 0.2500 0.5502; neighbours 1 P at 1.51 Å, 1 Sb at 2.13 Å
O ×4 at 0.6997 0.0495 0.8301; neighbours 1 P at 1.54 Å, 1 Fe at 2.08 Å
O ×4 at 0.1154 0.9321 0.6792; neighbours 1 P at 1.55 Å, 1 Sb at 2.14 Å, 1 Fe at 2.17 Å
Volume 148.9 Å³ per formula unit, formation energy -589 kcal/mol

---

### CsTiP2O7
Space group P2_1/c (No. 14), 44 atoms in the conventional cell
Cell: a = 7.705 Å, b = 10.221 Å, c = 8.317 Å, β = 104.74 °
Cs ×4 at 0.6959 0.3028 0.5462; neighbours 13 O at 2.98–4.01 Å
Ti ×4 at 0.7385 0.8985 0.7592; neighbours 6 O at 1.97–2.10 Å
P ×4 at 0.9286 0.6302 0.6828; neighbours 4 O at 1.51–1.61 Å
P ×4 at 0.6330 0.5945 0.8312; neighbours 4 O at 1.51–1.61 Å
O ×4 at 0.1140 0.5715 0.7244; neighbours 1 P at 1.51 Å, 1 Ti at 2.09 Å, 2 Cs at 3.15–3.25 Å
O ×4 at 0.9373 0.7740 0.7284; neighbours 1 P at 1.51 Å, 1 Ti at 2.06 Å, 1 Cs at 2.98 Å
O ×4 at 0.8209 0.6039 0.5061; neighbours 1 P at 1.52 Å, 1 Ti at 1.99 Å, 3 Cs at 3.27–4.01 Å
O ×4 at 0.8230 0.5542 0.7992; neighbours 2 P at 1.61 Å, 1 Cs at 3.31 Å
O ×4 at 0.5033 0.5006 0.2667; neighbours 1 P at 1.51 Å, 1 Ti at 2.10 Å, 2 Cs at 3.15–3.17 Å
O ×4 at 0.5912 0.7670 0.2677; neighbours 1 P at 1.52 Å, 1 Ti at 2.05 Å, 2 Cs at 2.98–3.09 Å
O ×4 at 0.6567 0.5844 0.0162; neighbours 1 P at 1.51 Å, 1 Ti at 1.97 Å, 2 Cs at 3.45–3.97 Å
Volume 158.4 Å³ per formula unit, formation energy -707 kcal/mol

---

### NaLiTi3O7
Space group Fmmm (No. 69), 96 atoms in the conventional cell
Cell: a = 5.696 Å, b = 11.174 Å, c = 16.400 Å
Na ×8 at 0.5000 0.3711 0.0000; neighbours 11 O at 2.28–2.92 Å
Li ×8 at 0.5000 0.5000 0.8165; neighbours 4 O at 1.99–2.02 Å
Ti ×8 at 0.7500 0.2500 0.7500; neighbours 6 O at 1.94 Å, 2 Ti at 2.85 Å
Ti ×16 at 0.5000 0.1272 0.8911; neighbours 6 O at 1.84–2.09 Å, 1 Ti at 2.84 Å
O ×16 at 0.0000 0.3663 0.2360; neighbours 3 Ti at 1.94–2.09 Å, 1 Li at 1.99 Å
O ×16 at 0.7500 0.2500 0.8682; neighbours 3 Ti at 1.94–2.01 Å, 2 Na at 2.92 Å
O ×16 at 0.2241 0.5000 0.8939; neighbours 2 Ti at 1.91 Å, 1 Li at 2.02 Å, 2 Na at 2.75 Å
O ×8 at 0.5000 0.1671 0.0000; neighbours 2 Ti at 1.84 Å, 3 Na at 2.28–2.88 Å
Volume 130.5 Å³ per formula unit, formation energy -844 kcal/mol

---

### NaBa2Mg
Space group P4/mmm (No. 123), 4 atoms in the conventional cell
Cell: a = 6.338 Å, c = 4.439 Å
Ba ×2 at 0.0000 0.5000 0.0000; neighbours 4 Na at 3.87 Å, 4 Mg at 3.87 Å, 6 Ba at 4.44–4.48 Å
Na ×1 at 0.5000 0.5000 0.5000; neighbours 8 Ba at 3.87 Å
Mg ×1 at 0.0000 0.0000 0.5000; neighbours 8 Ba at 3.87 Å
Volume 178.3 Å³ per formula unit, formation energy -2 kcal/mol

---

### TiRuP
Space group P-62m (No. 189), 9 atoms in the conventional cell
Cell: a = 6.228 Å, c = 3.633 Å
Ti ×3 at 0.4159 0.4159 0.0000; neighbours 5 P at 2.59–2.61 Å, 6 Ru at 2.76–2.90 Å, 6 Ti at 3.24–3.63 Å
P ×1 at 0.0000 0.0000 0.0000; neighbours 6 Ru at 2.39 Å, 3 Ti at 2.59 Å
P ×2 at 0.6667 0.3333 0.5000; neighbours 3 Ru at 2.38 Å, 6 Ti at 2.61 Å
Ru ×3 at 0.0000 0.2504 0.5000; neighbours 4 P at 2.38–2.39 Å, 4 Ru at 2.70–3.63 Å, 6 Ti at 2.76–2.90 Å
Volume 40.7 Å³ per formula unit, formation energy -72 kcal/mol

---

### LiVF4
Space group Cmmm (No. 65), 12 atoms in the conventional cell
Cell: a = 6.361 Å, b = 6.594 Å, c = 3.040 Å
Li ×2 at 0.0000 0.0000 0.5000; neighbours 6 F at 2.00–2.04 Å
V ×2 at 0.0000 0.5000 0.0000; neighbours 6 F at 1.87–1.97 Å
F ×4 at 0.7946 0.0000 0.0000; neighbours 1 V at 1.87 Å, 2 Li at 2.00 Å
F ×4 at 0.0000 0.6911 0.5000; neighbours 2 V at 1.97 Å, 1 Li at 2.04 Å
Volume 63.8 Å³ per formula unit, formation energy -441 kcal/mol

---

### Na3Nb2Si3Ge2P3O24
Space group P1 (No. 1), 111 atoms in the conventional cell
Cell: a = 8.538 Å, b = 8.550 Å, c = 21.743 Å, α = 90.07 °, β = 90.09 °, γ = 119.91 °
Na: neighbours 6 to 8 O at 2.29–3.03 Å
Nb: neighbours 6 O at 1.88–2.07 Å
Si: neighbours 4 O at 1.58–1.65 Å
Ge: neighbours 6 O at 1.77–2.03 Å
P: neighbours 4 O at 1.51–1.55 Å
O: neighbours 0 to 1 P at 1.51–1.55 Å, 0 to 1 Nb at 1.88–2.07 Å, 0 to 1 Si at 1.58–1.65 Å, 0 to 2 Na at 2.29–3.03 Å, 0 to 1 Ge at 1.77–2.03 Å
Volume 458.6 Å³ per formula unit, formation energy -2246 kcal/mol

# Crystal structures (±0.05 eV/atom)

TlN2Cl5O
Space group P1 (No. 1), 36 atoms in the conventional cell
Cell: a = 7.010 Å, b = 7.283 Å, c = 18.594 Å, α = 98.05 °, β = 93.47 °, γ = 90.96 °
Tl ×1; neighbours 5 Cl at 2.35–2.78 Å
Tl ×1; neighbours 5 Cl at 2.34–2.86 Å
Tl ×1; neighbours 5 Cl at 2.35–2.87 Å
Tl ×1; neighbours 5 Cl at 2.34–2.90 Å
N ×1; neighbours 1 N at 1.10 Å
N ×1; neighbours 1 N at 1.10 Å
N ×1; neighbours 1 N at 1.10 Å
N ×1; neighbours 1 N at 1.10 Å
N ×1; neighbours 1 N at 1.10 Å
N ×1; neighbours 1 N at 1.10 Å
N ×1; neighbours 1 N at 1.10 Å
N ×1; neighbours 1 N at 1.10 Å
Cl ×1; neighbours 1 Tl at 2.35 Å
Cl ×1; neighbours 1 Tl at 2.34 Å
Cl ×1; neighbours 1 Tl at 2.35 Å
Cl ×1; neighbours 1 Tl at 2.34 Å
Cl ×1; neighbours 2 Tl at 2.44–2.78 Å
Cl ×1; neighbours 2 Tl at 2.47–2.70 Å
Cl ×1; neighbours 2 Tl at 2.45–2.77 Å
Cl ×1; neighbours 2 Tl at 2.41–2.86 Å
Cl ×1; neighbours 1 O at 1.71 Å
Cl ×1; neighbours 1 O at 1.70 Å
Cl ×1; neighbours 1 O at 1.70 Å
Cl ×1; neighbours 1 O at 1.70 Å
Cl ×1; neighbours 1 O at 1.70 Å
Cl ×1; neighbours 1 O at 1.70 Å
Cl ×1; neighbours 1 O at 1.70 Å
Cl ×1; neighbours 1 O at 1.70 Å
Cl ×1; neighbours 2 Tl at 2.41–2.87 Å
Cl ×1; neighbours 2 Tl at 2.41–2.90 Å
Cl ×1; neighbours 2 Tl at 2.49–2.68 Å
Cl ×1; neighbours 2 Tl at 2.49–2.69 Å
O ×1; neighbours 2 Cl at 1.70 Å
O ×1; neighbours 2 Cl at 1.70 Å
O ×1; neighbours 2 Cl at 1.70 Å
O ×1; neighbours 2 Cl at 1.70 Å
Volume 234.5 Å³ per formula unit, formation energy -0.299 eV/atom

CaMgSi2O2
Space group C2/c (No. 15), 24 atoms in the conventional cell
Cell: a = 9.212 Å, b = 8.786 Å, c = 4.894 Å, β = 102.53 °
Ca ×4; neighbours 2 O at 2.33 Å
Mg ×4; neighbours 4 O at 1.97–2.01 Å
Si ×8; neighbours 1 O at 1.68 Å
O ×8; neighbours 1 Si at 1.68 Å, 2 Mg at 1.97–2.01 Å, 1 Ca at 2.33 Å
Volume 96.7 Å³ per formula unit, formation energy -1.588 eV/atom

MgPm3
Space group I4/mmm (No. 139), 8 atoms in the conventional cell
Cell: a = 4.899 Å, c = 9.995 Å
Pm ×2; neighbours 4 Mg at 3.46 Å, 12 Pm at 3.50–4.90 Å
Pm ×4; neighbours 12 Pm at 3.46–4.90 Å, 4 Mg at 3.50 Å
Mg ×2; neighbours 12 Pm at 3.46–3.50 Å
Volume 119.9 Å³ per formula unit, formation energy 0.006 eV/atom
Same arrangement of atoms: Pm3Ag, Hf3Hg